# Reaction energies between solids at 0 K (computed, from a machine-learned potential)

3 B2O3 + 2 Tm2O3 ⟶ Tm4B6O15   -285 ± 40 kJ/mol
4 SrO + 3 ZrO2 ⟶ Sr4Zr3O10   -219 ± 30 kJ/mol
2 LiCl + NaCl ⟶ NaLi2Cl3   17 ± 4 kJ/mol
GaCl3 + LiCl ⟶ LiGaCl4   -27 ± 4 kJ/mol
BN + SmN ⟶ SmBN2   -3 ± 13 kJ/mol
3 KF + TbF3 ⟶ K3TbF6   -14 ± 7 kJ/mol
4 SrSe + 3 Bi2Se3 ⟶ Sr4Bi6Se13   2 ± 70 kJ/mol
In2Se3 + Bi2Se3 ⟶ 2 InBiSe3   14 ± 30 kJ/mol

# Lowest-energy products of mixtures of solids, 0 K

B2O3 + Sm2O3 → 2 SmBO3   -161 ± 16 kJ/mol
ErCl3 + Ta: no products of lower energy found
3 HgBr2 + 2 La → 3 Hg + 2 LaBr3   -1282 ± 20 kJ/mol

# Crystal structures (±0.03 eV per atom)

B2O3
Space group P1 (No. 1), 100 atoms in the conventional cell
Cell: a = 8.871 Å, b = 11.708 Å, c = 12.619 Å, α = 86.00 °, β = 78.34 °, γ = 85.10 °
B: neighbours 2 to 3 O at 1.22–1.39 Å
O: neighbours 1 to 2 B at 1.22–1.39 Å
Volume 63.9 Å³ per formula unit, formation energy -12.80 eV per formula unit

---

B2O3
Space group P3_121 (No. 152), 15 atoms in the conventional cell
Cell: a = 4.319 Å, c = 8.286 Å
B ×6; neighbours 3 O at 1.36 Å
O ×6; neighbours 2 B at 1.37 Å
O ×3; neighbours 2 B at 1.36 Å
Volume 44.6 Å³ per formula unit, formation energy -13.37 eV per formula unit

---

BPO4
Space group I-4 (No. 82), 12 atoms in the conventional cell
Cell: a = 4.315 Å, c = 6.630 Å
B ×2; neighbours 4 O at 1.46 Å
P ×2; neighbours 4 O at 1.53 Å
O ×8; neighbours 1 B at 1.46 Å, 1 P at 1.53 Å
Volume 61.7 Å³ per formula unit, formation energy -15.72 eV per formula unit

---

Pb2BP2O9
Space group P2_1/c (No. 14), 56 atoms in the conventional cell
Cell: a = 5.614 Å, b = 8.052 Å, c = 16.797 Å, β = 106.17 °
B ×4; neighbours 4 O at 1.46 Å
P ×4; neighbours 4 O at 1.52–1.59 Å
P ×4; neighbours 4 O at 1.51–1.55 Å
Pb ×4; neighbours 8 O at 2.37–2.99 Å
Pb ×4; neighbours 9 O at 2.44–3.07 Å
O ×4; neighbours 1 P at 1.52 Å, 2 Pb at 2.44–2.61 Å
O ×4; neighbours 1 B at 1.46 Å, 1 P at 1.55 Å, 1 Pb at 2.85 Å
O ×4; neighbours 1 B at 1.46 Å, 1 P at 1.59 Å, 2 Pb at 2.99–3.07 Å
O ×4; neighbours 1 P at 1.51 Å, 3 Pb at 2.65–2.68 Å
O ×4; neighbours 1 P at 1.52 Å, 3 Pb at 2.55–2.82 Å
O ×4; neighbours 1 P at 1.53 Å, 2 Pb at 2.37–2.65 Å
O ×4; neighbours 1 B at 1.46 Å, 2 Pb at 2.86–2.93 Å
O ×4; neighbours 1 B at 1.46 Å, 1 P at 1.55 Å
O ×4; neighbours 1 P at 1.52 Å, 2 Pb at 2.44–2.71 Å
Volume 182.3 Å³ per formula unit, formation energy -29.24 eV per formula unit